# Lowest-energy products of mixtures of solids, 0 K (computed)

MoSe2 + SnSe2: no products of lower energy found
3 CdBr2 + 2 Nd = 3 Cd + 2 NdBr3   -768 ± 20 kJ/mol
WSe2 + USe3: no products of lower energy found

---

Sc2O3 + Mg: no products of lower energy found
LiF + V: no products of lower energy found
Mn3N2 + Zr3N4 = 3 MnZrN2   -65 ± 40 kJ/mol
La2Te3 + Er = ErTe + 2 LaTe   -95 ± 20 kJ/mol
Nb2O5 + Ag: no products of lower energy found
16 UCl6 + 21 Ti = 3 Ti7Cl16 + 16 UCl3   -8787 ± 80 kJ/mol
HgO + H2O: no products of lower energy found
IrI3 + 3 Li = Ir + 3 LiI   -747 ± 13 kJ/mol
Dy2Se3 + Hg: no products of lower energy found
PaBr5 + KBr: no products of lower energy found